# Crystal structures (calculated, ±0.05 eV per atom)

Np2Se5
Space group P4_2/nmc (No. 137), 14 atoms in the conventional cell, origin choice 2
Cell: a = 5.428 Å, c = 10.699 Å
Np ×4 at 0.2500 0.2500 0.8511
Se ×8 at 0.7500 0.4937 0.3968
Se ×2 at 0.2500 0.7500 0.2500
Volume 157.6 Å³ per formula unit, formation energy −9.85 eV per formula unit

MgMn2P2O8F2
Space group P1 (No. 1), 15 atoms in the conventional cell
Cell: a = 5.157 Å, b = 5.196 Å, c = 7.210 Å, α = 102.43 °, β = 108.87 °, γ = 103.21 °
Mg ×1 at 0.0407 0.3806 0.6974
Mn ×1 at 0.0038 0.0093 0.0096
Mn ×1 at 0.4846 0.4902 0.4888
P ×1 at 0.4059 0.0500 0.7416
P ×1 at 0.5976 0.9400 0.2676
O ×1 at 0.2698 0.8565 0.1517
O ×1 at 0.7277 0.8703 0.1094
O ×1 at 0.7282 0.2453 0.4058
O ×1 at 0.6687 0.7755 0.4203
O ×1 at 0.2657 0.1662 0.8881
O ×1 at 0.2956 0.7338 0.6633
O ×1 at 0.3037 0.1920 0.5751
O ×1 at 0.7393 0.1541 0.8338
F ×1 at 0.1677 0.3733 0.2457
F ×1 at 0.8200 0.6255 0.7517
Volume 169.0 Å³ per formula unit, formation energy −38.93 eV per formula unit

Ni2Fe3SbP6O24
Space group R3 (No. 146), 108 atoms in the conventional cell
Cell: a = 8.511 Å, c = 20.379 Å
Fe ×3 at 0.3333 0.6667 0.5223
Fe ×3 at 0.3333 0.6667 0.3104
Fe ×3 at 0.3333 0.6667 0.0238
Ni ×3 at 0.3333 0.6667 0.6619
Ni ×3 at 0.3333 0.6667 0.1668
Sb ×3 at 0.3333 0.6667 0.8092
P ×9 at 0.2967 0.9975 0.2515
P ×9 at 0.9626 0.6257 0.0841
O ×9 at 0.1345 0.6672 0.3554
O ×9 at 0.4831 0.1689 0.2583
O ×9 at 0.1986 0.0044 0.1878
O ×9 at 0.3182 0.8319 0.2404
O ×9 at 0.8582 0.5371 0.1454
O ×9 at 0.9867 0.8236 0.0760
O ×9 at 0.1537 0.6544 0.0925
O ×9 at 0.3470 0.8675 0.9772
Volume 426.1 Å³ per formula unit, formation energy −76.96 eV per formula unit
Same arrangement of atoms: Co2Ti3NbP6O24, CoCr2Fe3P6O24, CuCr2Fe3P6O24, Co2Fe3WP6O24

Tb7O12
Space group R-3 (No. 148), 57 atoms in the conventional cell
Cell: a = 9.896 Å, c = 9.231 Å
Tb ×18 at 0.2566 0.2113 0.3504
Tb ×3 at 0.0000 0.0000 0.0000
O ×18 at 0.2191 0.1852 0.6029
O ×18 at 0.1266 0.4970 0.5559
Volume 261.0 Å³ per formula unit, formation energy −70.10 eV per formula unit
Same arrangement of atoms: Pr7O12

IrSi3
Space group C2/m (No. 12), 16 atoms in the conventional cell
Cell: a = 7.097 Å, b = 3.890 Å, c = 9.263 Å, β = 94.36 °
Si ×4 at 0.8090 0.0000 0.9456
Si ×4 at 0.6491 0.0000 0.4157
Si ×4 at 0.9783 0.0000 0.2495
Ir ×4 at 0.6851 0.0000 0.6800
Volume 63.8 Å³ per formula unit, formation energy −0.93 eV per formula unit

Na5Ga3ZrSi3S3O24
Space group P1 (No. 1), 117 atoms in the conventional cell
Cell: a = 8.720 Å, b = 8.760 Å, c = 21.894 Å, α = 91.76 °, β = 90.88 °, γ = 119.66 °
Na: neighbours 5 to 9 O at 2.17–3.00 Å
Zr: neighbours 6 O at 1.95–2.32 Å
Ga: neighbours 5 to 6 O at 1.78–2.34 Å
Si: neighbours 4 O at 1.59–1.68 Å
S: neighbours 4 O at 1.43–1.51 Å
O: neighbours 0 to 1 S at 1.43–1.51 Å, 0 to 1 Ga at 1.78–2.34 Å, 0 to 3 Na at 2.17–3.00 Å, 0 to 1 Si at 1.59–1.68 Å, 0 to 1 Zr at 1.95–2.32 Å
Volume 483.9 Å³ per formula unit, formation energy −91.93 eV per formula unit